## Relaxed crystal structures (calculated, ±1.2 kcal/mol per atom)

MgH10B6O15
Space group Pna2_1 (No. 33), 128 atoms in the conventional cell
Cell: a = 14.476 Å, b = 9.793 Å, c = 8.023 Å
Mg ×4 at 0.8644 0.6783 0.7158
B ×4 at 0.7963 0.6735 0.3608
B ×4 at 0.7372 0.9023 0.2960
B ×4 at 0.6898 0.8022 0.5654
B ×4 at 0.5591 0.6655 0.6683
B ×4 at 0.7442 0.4381 0.3032
B ×4 at 0.6928 0.5369 0.5660
H ×4 at 0.9270 0.7402 0.4114
H ×4 at 0.0246 0.5747 0.6872
H ×4 at 0.9563 0.4527 0.6709
H ×4 at 0.8342 0.7376 0.0386
H ×4 at 0.8458 0.5809 0.0079
H ×4 at 0.5938 0.8307 0.9502
H ×4 at 0.4922 0.8119 0.0015
H ×4 at 0.5415 0.4089 0.7449
H ×4 at 0.4591 0.3113 0.7287
H ×4 at 0.4518 0.5793 0.7799
O ×4 at 0.7152 0.6703 0.4828
O ×4 at 0.7844 0.7886 0.2492
O ×4 at 0.6920 0.9101 0.4445
O ×4 at 0.8774 0.6894 0.4652
O ×4 at 0.7973 0.5474 0.2667
O ×4 at 0.6898 0.4326 0.4412
O ×4 at 0.6040 0.5460 0.6485
O ×4 at 0.7574 0.8238 0.7017
O ×4 at 0.5975 0.7889 0.6350
O ×4 at 0.4701 0.6669 0.7342
O ×4 at 0.7666 0.5150 0.6922
O ×4 at 0.9681 0.5362 0.7336
O ×4 at 0.8666 0.6706 0.9706
O ×4 at 0.5554 0.8084 0.0440
O ×4 at 0.4943 0.3623 0.8104
Volume 284.3 Å³ per formula unit, formation energy -1493 kcal/mol

MgH12B6O16
Space group P2_1/c (No. 14), 140 atoms in the conventional cell
Cell: a = 10.693 Å, b = 10.355 Å, c = 11.278 Å, β = 95.70 °
Mg ×2 at 0.5000 0.0000 0.5000
Mg ×2 at 0.0000 0.0000 0.0000
B ×4 at 0.5895 0.8973 0.7552
B ×4 at 0.7542 0.8918 0.6021
B ×4 at 0.6945 0.1106 0.6943
B ×4 at 0.5974 0.0910 0.8819
B ×4 at 0.8984 0.0826 0.6167
B ×4 at 0.7024 0.6986 0.7117
H ×4 at 0.4271 0.8351 0.6693
H ×4 at 0.6018 0.2197 0.5574
H ×4 at 0.6592 0.8166 0.4502
H ×4 at 0.6509 0.5272 0.7669
H ×4 at 0.5079 0.1026 0.0307
H ×4 at 0.0571 0.0941 0.5390
H ×4 at 0.0761 0.8281 0.1786
H ×4 at 0.9351 0.8022 0.1299
H ×4 at 0.2044 0.9747 0.8756
H ×4 at 0.1592 0.8360 0.8999
H ×4 at 0.0806 0.2059 0.1174
H ×4 at 0.1728 0.0971 0.1720
O ×4 at 0.4766 0.9137 0.6701
O ×4 at 0.6068 0.1329 0.5911
O ×4 at 0.6608 0.8930 0.4992
O ×4 at 0.7113 0.5670 0.7192
O ×4 at 0.5558 0.1533 0.9773
O ×4 at 0.0102 0.1385 0.5971
O ×4 at 0.6992 0.9629 0.7033
O ×4 at 0.5744 0.9619 0.8667
O ×4 at 0.6201 0.7633 0.7748
O ×4 at 0.7819 0.7610 0.6425
O ×4 at 0.8684 0.9600 0.5794
O ×4 at 0.8205 0.1562 0.6783
O ×4 at 0.6566 0.1627 0.8038
O ×4 at 0.0122 0.8459 0.1136
O ×4 at 0.1145 0.1201 0.1046
O ×4 at 0.1569 0.9239 0.9287
Volume 310.7 Å³ per formula unit, formation energy -1574 kcal/mol

MgH14B6O17
Space group P2_1/c (No. 14), 152 atoms in the conventional cell
Cell: a = 12.450 Å, b = 10.017 Å, c = 11.213 Å, β = 109.65 °
Mg ×2 at 0.5000 0.5000 0.5000
Mg ×2 at 0.0000 0.5000 0.0000
B ×4 at 0.7288 0.3717 0.5169
B ×4 at 0.5843 0.3816 0.2899
B ×4 at 0.6880 0.5946 0.3973
B ×4 at 0.8751 0.5502 0.5582
B ×4 at 0.6057 0.5752 0.1650
B ×4 at 0.6749 0.1725 0.3843
H ×4 at 0.6417 0.3210 0.6383
H ×4 at 0.6082 0.7199 0.4880
H ×4 at 0.4349 0.3217 0.3075
H ×4 at 0.0316 0.5227 0.6674
H ×4 at 0.6214 0.0009 0.2982
H ×4 at 0.5308 0.5947 0.9751
H ×4 at 0.1590 0.3022 0.0201
H ×4 at 0.2168 0.4443 0.0466
H ×4 at 0.1107 0.6079 0.2429
H ×4 at 0.0607 0.7196 0.1426
H ×4 at 0.1143 0.6825 0.9277
H ×4 at 0.9890 0.7172 0.8452
H ×4 at 0.1202 0.1262 0.3283
H ×4 at 0.1764 0.1482 0.2262
O ×4 at 0.6443 0.3899 0.5788
O ×4 at 0.6022 0.6312 0.4511
O ×4 at 0.4802 0.4024 0.3247
O ×4 at 0.9848 0.5930 0.6149
O ×4 at 0.6747 0.0360 0.3771
O ×4 at 0.5807 0.6392 0.0512
O ×4 at 0.6833 0.4444 0.3907
O ×4 at 0.7425 0.2316 0.4929
O ×4 at 0.6064 0.2422 0.2828
O ×4 at 0.5708 0.4475 0.1704
O ×4 at 0.6653 0.6471 0.2694
O ×4 at 0.8027 0.6350 0.4726
O ×4 at 0.8391 0.4294 0.5875
O ×4 at 0.1445 0.3977 0.0027
O ×4 at 0.0377 0.6452 0.8917
O ×4 at 0.0882 0.6282 0.1527
O ×4 at 0.1031 0.1382 0.2378
Volume 329.2 Å³ per formula unit, formation energy -1654 kcal/mol